Crystal structure (computed, ±0.7 kcal/mol per atom)

### Na6S2ClO8F
Space group Fm-3m (No. 225), 72 atoms in the conventional cell
Cell: a = 9.997 Å
Na ×24 at 0.2219 0.5000 0.0000; neighbours 1 F at 2.22 Å, 4 O at 2.40 Å, 1 Cl at 2.78 Å
S ×8 at 0.2500 0.7500 0.7500; neighbours 4 O at 1.48 Å
Cl ×4 at 0.0000 0.0000 0.0000; neighbours 6 Na at 2.78 Å
O ×32 at 0.3352 0.6648 0.3352; neighbours 1 S at 1.48 Å, 3 Na at 2.40 Å
F ×4 at 0.5000 0.0000 0.0000; neighbours 6 Na at 2.22 Å
Volume 249.8 Å³ per formula unit, formation energy -911 kcal/mol